# Relaxed crystal structures (computed, from a machine-learned potential, ±1.2 kcal/mol per atom)

### Mg6CuGa
Space group Amm2 (No. 38), 16 atoms in the conventional cell
Cell: a = 4.914 Å, b = 6.112 Å, c = 10.481 Å
Mg ×4 at 0.5000 0.7459 0.0898; neighbours 2 Cu at 2.97–3.10 Å, 2 Ga at 2.97 Å, 8 Mg at 3.01–3.12 Å
Mg ×2 at 0.5000 0.5000 0.8365; neighbours 10 Mg at 3.02–3.05 Å, 2 Cu at 3.06 Å
Mg ×4 at 0.0000 0.7612 0.9059; neighbours 8 Mg at 2.92–3.19 Å, 2 Cu at 2.92 Å, 2 Ga at 2.96–3.11 Å
Mg ×2 at 0.0000 0.5000 0.6634; neighbours 10 Mg at 3.00–3.07 Å, 2 Ga at 3.06 Å
Ga ×2 at 0.0000 0.5000 0.1603; neighbours 10 Mg at 2.96–3.11 Å, 2 Cu at 3.15 Å
Cu ×2 at 0.5000 0.5000 0.3486; neighbours 10 Mg at 2.92–3.10 Å, 2 Ga at 3.15 Å
Volume 157.4 Å³ per formula unit, formation energy 1 kcal/mol

### CaXe5P2F22
Space group Pna2_1 (No. 33), 120 atoms in the conventional cell
Cell: a = 14.302 Å, b = 8.301 Å, c = 17.074 Å
Ca ×4 at 0.8267 0.2334 0.4146; neighbours 9 F at 2.30–2.62 Å
P ×4 at 0.5232 0.4949 0.0266; neighbours 6 F at 1.58–1.63 Å
P ×4 at 0.0033 0.5069 0.7862; neighbours 6 F at 1.60–1.65 Å
Xe ×4 at 0.7334 0.2329 0.1884; neighbours 2 F at 1.96–2.03 Å
Xe ×4 at 0.7807 0.7858 0.1249; neighbours 2 F at 1.96–2.04 Å
Xe ×4 at 0.5144 0.0021 0.5371; neighbours 2 F at 1.97–2.04 Å
Xe ×4 at 0.7458 0.7460 0.4073; neighbours 2 F at 2.00–2.02 Å
Xe ×4 at 0.5232 0.5101 0.2782; neighbours 2 F at 1.97–2.04 Å
F ×4 at 0.3565 0.4098 0.7383; neighbours 1 Xe at 1.97 Å
F ×4 at 0.1356 0.6001 0.5586; neighbours 1 Xe at 1.97 Å
F ×4 at 0.7898 0.7251 0.0093; neighbours 1 Xe at 2.04 Å, 1 Ca at 2.32 Å
F ×4 at 0.4564 0.6349 0.5931; neighbours 1 P at 1.59 Å
F ×4 at 0.2498 0.6965 0.8013; neighbours 1 Xe at 2.03 Å, 1 Ca at 2.30 Å
F ×4 at 0.6110 0.8887 0.0157; neighbours 1 Xe at 2.04 Å, 1 Ca at 2.33 Å
F ×4 at 0.2230 0.1459 0.7347; neighbours 1 Xe at 1.96 Å
F ×4 at 0.9609 0.3806 0.8472; neighbours 1 P at 1.60 Å
F ×4 at 0.3655 0.4615 0.5227; neighbours 1 P at 1.63 Å, 1 Ca at 2.52 Å
F ×4 at 0.4147 0.4571 0.0276; neighbours 1 P at 1.58 Å
F ×4 at 0.4606 0.6375 0.4601; neighbours 1 P at 1.60 Å
F ×4 at 0.2521 0.4929 0.9203; neighbours 1 Xe at 2.00 Å, 1 Ca at 2.54 Å
F ×4 at 0.4904 0.3689 0.5919; neighbours 1 P at 1.60 Å
F ×4 at 0.1008 0.9226 0.8185; neighbours 1 Xe at 2.04 Å, 1 Ca at 2.33 Å
F ×4 at 0.0080 0.8695 0.9587; neighbours 1 P at 1.63 Å, 1 Ca at 2.62 Å
F ×4 at 0.9294 0.4227 0.3568; neighbours 1 P at 1.65 Å, 1 Ca at 2.37 Å
F ×4 at 0.5742 0.1355 0.3108; neighbours 1 P at 1.60 Å
F ×4 at 0.2590 0.0125 0.8952; neighbours 1 Xe at 2.02 Å, 1 Ca at 2.40 Å
F ×4 at 0.9515 0.3646 0.2272; neighbours 1 P at 1.60 Å
F ×4 at 0.0840 0.3814 0.7642; neighbours 1 P at 1.60 Å
F ×4 at 0.4380 0.0612 0.7181; neighbours 1 P at 1.60 Å
F ×4 at 0.7870 0.6593 0.5804; neighbours 1 Xe at 1.96 Å
Volume 506.8 Å³ per formula unit, formation energy -1269 kcal/mol

### LiCuCO3
Space group P-1 (No. 2), 12 atoms in the conventional cell
Cell: a = 5.002 Å, b = 5.092 Å, c = 6.036 Å, α = 112.39 °, β = 90.51 °, γ = 119.28 °
Li ×2 at 0.2266 0.3158 0.6957; neighbours 4 O at 1.89–2.11 Å
Cu ×2 at 0.5836 0.0371 0.7631; neighbours 3 O at 1.98–2.05 Å
C ×2 at 0.9105 0.6793 0.7476; neighbours 3 O at 1.28 Å
O ×2 at 0.6572 0.4616 0.7751; neighbours 1 C at 1.28 Å, 1 Li at 1.89 Å, 1 Cu at 1.98 Å
O ×2 at 0.1647 0.6784 0.7730; neighbours 1 C at 1.28 Å, 1 Li at 1.90 Å, 1 Cu at 2.02 Å
O ×2 at 0.9093 0.9002 0.6928; neighbours 1 C at 1.29 Å, 2 Li at 1.92–2.11 Å, 1 Cu at 2.05 Å
Volume 60.1 Å³ per formula unit, formation energy -213 kcal/mol

### NbVSi4
Space group P2 (No. 3), 18 atoms in the conventional cell
Cell: a = 4.663 Å, b = 12.913 Å, c = 4.682 Å, β = 119.61 °
Nb ×1 at 0.5000 0.0818 0.0000; neighbours 10 Si at 2.59–2.74 Å, 2 V at 3.18 Å, 2 Nb at 3.18 Å
Nb ×1 at 0.5000 0.5854 0.0000; neighbours 10 Si at 2.57–2.72 Å, 4 V at 3.15–3.18 Å
Nb ×1 at 0.0000 0.2494 0.0000; neighbours 10 Si at 2.58–2.74 Å, 2 Nb at 3.18 Å, 2 V at 3.21 Å
V ×1 at 0.0000 0.7495 0.0000; neighbours 10 Si at 2.50–2.75 Å, 2 Nb at 3.15 Å, 2 V at 3.18 Å
V ×1 at 0.5000 0.4185 0.5000; neighbours 10 Si at 2.53–2.78 Å, 4 Nb at 3.18–3.21 Å
V ×1 at 0.5000 0.9155 0.5000; neighbours 10 Si at 2.49–2.75 Å, 2 Nb at 3.18 Å, 2 V at 3.18 Å
Si ×2 at 0.8357 0.0791 0.6562; neighbours 3 Si at 2.51–2.59 Å, 1 V at 2.51 Å, 4 Nb at 2.61–2.74 Å
Si ×2 at 0.8367 0.5846 0.6624; neighbours 3 Si at 2.52–2.63 Å, 2 V at 2.53 Å, 3 Nb at 2.69–2.72 Å
Si ×2 at 0.3236 0.2528 0.6573; neighbours 3 Si at 2.50–2.62 Å, 1 V at 2.53 Å, 4 Nb at 2.61–2.74 Å
Si ×2 at 0.3209 0.7530 0.6544; neighbours 3 Si at 2.46–2.60 Å, 4 V at 2.49–2.75 Å, 1 Nb at 2.58 Å
Si ×2 at 0.8420 0.4179 0.1832; neighbours 3 Si at 2.50–2.58 Å, 2 Nb at 2.57 Å, 3 V at 2.66–2.78 Å
Si ×2 at 0.8436 0.9126 0.1763; neighbours 3 Si at 2.46–2.64 Å, 4 V at 2.50–2.75 Å, 1 Nb at 2.59 Å
Volume 81.7 Å³ per formula unit, formation energy -65 kcal/mol

### BaSrEuSeO6
Space group P222 (No. 16), 40 atoms in the conventional cell
Cell: a = 8.239 Å, b = 8.240 Å, c = 8.252 Å
Ba ×1 at 0.5000 0.5000 0.5000; neighbours 12 O at 2.89–3.02 Å
Ba ×1 at 0.0000 0.0000 0.0000; neighbours 12 O at 2.89–2.97 Å
Ba ×1 at 0.0000 0.5000 0.5000; neighbours 12 O at 2.77–3.20 Å
Ba ×1 at 0.5000 0.0000 0.5000; neighbours 12 O at 2.76–3.09 Å
Sr ×4 at 0.2496 0.2501 0.2502; neighbours 6 O at 2.33–2.37 Å
Eu ×1 at 0.5000 0.0000 0.0000; neighbours 12 O at 2.71–3.18 Å
Eu ×1 at 0.0000 0.0000 0.5000; neighbours 12 O at 2.67–3.18 Å
Eu ×1 at 0.0000 0.5000 0.0000; neighbours 12 O at 2.68–3.14 Å
Eu ×1 at 0.5000 0.5000 0.0000; neighbours 12 O at 2.66–3.10 Å
Se ×4 at 0.7495 0.7507 0.7540; neighbours 6 O at 1.79–1.80 Å
O ×4 at 0.5335 0.2278 0.2568; neighbours 1 Se at 1.79 Å, 1 Sr at 2.35 Å, 2 Ba at 2.76–3.02 Å, 2 Eu at 2.84–3.10 Å
O ×4 at 0.2397 0.2669 0.5365; neighbours 1 Se at 1.80 Å, 1 Sr at 2.37 Å, 3 Ba at 2.77–3.09 Å, 1 Eu at 2.97 Å
O ×4 at 0.2732 0.5345 0.2263; neighbours 1 Se at 1.80 Å, 1 Sr at 2.36 Å, 2 Eu at 2.66–2.94 Å, 2 Ba at 2.95–3.20 Å
O ×4 at 0.9655 0.2742 0.2313; neighbours 1 Se at 1.80 Å, 1 Sr at 2.35 Å, 2 Eu at 2.68–3.18 Å, 2 Ba at 2.91–2.97 Å
O ×4 at 0.2648 0.2278 0.9689; neighbours 1 Se at 1.79 Å, 1 Sr at 2.33 Å, 3 Eu at 2.71–3.14 Å, 1 Ba at 2.89 Å
O ×4 at 0.2243 0.9659 0.2684; neighbours 1 Se at 1.80 Å, 1 Sr at 2.36 Å, 2 Eu at 2.67–3.18 Å, 2 Ba at 2.90–2.98 Å
Volume 140.0 Å³ per formula unit, formation energy -553 kcal/mol

### GdFe2BiO6
Space group Pmc2_1 (No. 26), 20 atoms in the conventional cell
Cell: a = 7.709 Å, b = 5.363 Å, c = 5.618 Å
Gd ×2 at 0.5000 0.2338 0.4347; neighbours 9 O at 2.28–3.20 Å
Fe ×4 at 0.7462 0.2490 0.9947; neighbours 6 O at 1.99–2.06 Å
Bi ×2 at 0.0000 0.2586 0.5370; neighbours 8 O at 2.23–2.79 Å
O ×4 at 0.7907 0.5664 0.8108; neighbours 2 Fe at 2.02–2.06 Å, 2 Bi at 2.26–2.77 Å, 1 Gd at 2.58 Å
O ×4 at 0.3088 0.9496 0.2039; neighbours 2 Fe at 2.00–2.03 Å, 2 Gd at 2.33–2.49 Å, 1 Bi at 2.79 Å
O ×2 at 0.0000 0.1514 0.9761; neighbours 2 Fe at 2.03 Å, 2 Bi at 2.23–2.53 Å
O ×2 at 0.5000 0.3532 0.0336; neighbours 2 Fe at 1.99 Å, 3 Gd at 2.28–3.20 Å
Volume 116.1 Å³ per formula unit, formation energy -492 kcal/mol

### Ga6H56C14P8N7O32F
Space group P-1 (No. 2), 248 atoms in the conventional cell
Cell: a = 10.968 Å, b = 11.318 Å, c = 21.255 Å, α = 100.35 °, β = 100.14 °, γ = 108.42 °
Ga: neighbours 4 O at 1.80–1.89 Å, 0 to 1 F at 2.02–2.09 Å
P: neighbours 4 O at 1.49–1.56 Å
H: neighbours 0 to 1 N at 1.03–1.05 Å, 0 to 1 C at 1.08 Å
C: neighbours 2 to 3 H at 1.08 Å, 0 to 1 N at 1.49 Å, 1 C at 1.51 Å
N: neighbours 3 H at 1.03–1.05 Å, 1 C at 1.49 Å
O: neighbours 1 P at 1.49–1.56 Å, 0 to 1 Ga at 1.80–1.89 Å
F: neighbours 2 Ga at 2.02–2.09 Å
Volume 1192.4 Å³ per formula unit, formation energy -3202 kcal/mol

### LiTbW2O8
Space group I-4 (No. 82), 24 atoms in the conventional cell
Cell: a = 5.145 Å, c = 11.010 Å
Li ×2 at 0.5000 0.0000 0.2500; neighbours 8 O at 2.37–2.41 Å
Tb ×2 at 0.5000 0.5000 0.5000; neighbours 8 O at 2.35–2.38 Å
W ×2 at 0.5000 0.0000 0.7500; neighbours 8 O at 1.79–2.81 Å
W ×2 at 0.0000 0.0000 0.5000; neighbours 8 O at 1.79–2.79 Å
O ×8 at 0.3420 0.2427 0.6603; neighbours 2 W at 1.79–2.79 Å, 1 Tb at 2.35 Å, 1 Li at 2.41 Å
O ×8 at 0.7539 0.8389 0.4132; neighbours 2 W at 1.79–2.81 Å, 1 Li at 2.37 Å, 1 Tb at 2.38 Å
Volume 145.7 Å³ per formula unit, formation energy -738 kcal/mol
Same arrangement of atoms: LiEuW2O8

# Crystal structures of Cu2Ga (±7 meV/atom)

1) P-3m1, 38.0 Å³ per formula unit, relative energy 0 meV/atom
   Ga: 12 Cu at 2.49–2.99 Å, 2 Ga at 2.62 Å
   Cu: 6 Ga at 2.49–2.99 Å, 8 Cu at 2.58–2.85 Å
2) C2/m, 38.0 Å³ per formula unit, relative energy 0 meV/atom
   Ga: 12 Cu at 2.49–3.02 Å, 2 Ga at 2.62 Å
   Cu: 6 Ga at 2.49–3.02 Å, 8 Cu at 2.58–2.88 Å

# Crystal structures of Mg14CuGa

A) Amm2, 339.5 Å³ per formula unit, energy above the lowest 0 meV/atom
   Mg: 8 to 12 Mg at 3.01–3.27 Å, 0 to 2 Cu at 2.89–3.35 Å, 0 to 2 Ga at 2.91–3.25 Å
   Ga: 10 Mg at 2.91–3.25 Å, 2 Cu at 3.16 Å
   Cu: 10 Mg at 2.89–3.35 Å, 2 Ga at 3.16 Å
B) P-6m2, 337.4 Å³ per formula unit, energy above the lowest 1 meV/atom
   Mg: 10 to 12 Mg at 3.04–3.19 Å, 0 to 2 Cu at 3.02–3.11 Å, 0 to 2 Ga at 3.11 Å
   Ga: 12 Mg at 3.11 Å
   Cu: 12 Mg at 3.02–3.11 Å